# Sr4LaMn5O13 polymorphs (computed, from a machine-learned potential, ±15 kJ/mol)

a) P4/m, 283.3 Å³ per formula unit, relative energy 38.3 kJ/mol
   Sr: 10 O at 2.54–2.84 Å
   La: 12 O at 2.71–2.87 Å
   Mn: 5 to 6 O at 1.88–2.04 Å
   O: 2 Mn at 1.88–2.04 Å, 2 to 4 Sr at 2.54–2.84 Å, 0 to 2 La at 2.71–2.87 Å

b) C2/m, 283.7 Å³ per formula unit, relative energy 90.9 kJ/mol
   Sr: 9 to 11 O at 2.59–2.95 Å
   La: 12 O at 2.61–2.99 Å
   Mn: 4 to 6 O at 1.86–2.10 Å
   O: 2 Mn at 1.86–2.10 Å, 2 to 4 Sr at 2.59–2.95 Å, 0 to 2 La at 2.61–2.99 Å

c) Pm, 285.0 Å³ per formula unit, relative energy 0.0 kJ/mol
   Sr: 10 to 12 O at 2.56–3.01 Å
   La: 10 O at 2.48–2.73 Å
   Mn: 5 to 6 O at 1.86–2.15 Å
   O: 2 Mn at 1.86–2.15 Å, 0 to 2 La at 2.48–2.73 Å, 2 to 4 Sr at 2.56–3.01 Å


# SrLa3Mn4O12 polymorphs (±13 kJ/mol)

A) R-3c, 231.0 Å³ per formula unit, relative energy 0.0 kJ/mol
   Sr: 12 O at 2.53–3.03 Å
   La: 12 O at 2.47–3.02 Å
   Mn: 6 O at 1.94 Å
   O: 2 Mn at 1.94 Å, 3 La at 2.47–3.02 Å, 1 Sr at 2.53–3.03 Å

B) P2, 231.0 Å³ per formula unit, relative energy 2.0 kJ/mol
   Sr: 12 O at 2.53–3.03 Å
   La: 12 O at 2.46–3.03 Å
   Mn: 6 O at 1.94–1.96 Å
   O: 2 Mn at 1.94–1.96 Å, 2 to 4 La at 2.46–3.03 Å, 0 to 2 Sr at 2.53–3.03 Å

C) Im-3m, 229.8 Å³ per formula unit, relative energy 26.8 kJ/mol
   Sr: 12 O at 2.77 Å
   La: 12 O at 2.69–2.73 Å
   Mn: 6 O at 1.93 Å
   O: 2 Mn at 1.93 Å, 3 La at 2.69–2.73 Å, 1 Sr at 2.77 Å

D) I4/mmm, 230.4 Å³ per formula unit, relative energy 23.1 kJ/mol
   Sr: 12 O at 2.58–2.87 Å
   La: 12 O at 2.59–2.89 Å
   Mn: 6 O at 1.94 Å
   O: 2 Mn at 1.94 Å, 3 La at 2.59–2.89 Å, 1 Sr at 2.58–2.87 Å


# SrLaFeO4 polymorphs (±5 kJ/mol)

a) I4mm, 93.6 Å³ per formula unit, energy above the lowest 0.0 kJ/mol
   Sr: 9 O at 2.40–2.75 Å
   La: 9 O at 2.37–2.75 Å
   Fe: 6 O at 1.93–2.19 Å
   O: 1 Fe at 2.19 Å, 1 Sr at 2.40 Å, 4 La at 2.75 Å
   O: 1 Fe at 2.06 Å, 1 La at 2.37 Å, 4 Sr at 2.75 Å
   O: 2 Fe at 1.93 Å, 2 La at 2.57 Å, 2 Sr at 2.68 Å

b) Cmcm, 93.8 Å³ per formula unit, energy above the lowest 4.6 kJ/mol
   Sr: 9 O at 2.42–2.75 Å
   La: 9 O at 2.35–2.76 Å
   Fe: 6 O at 1.93–2.27 Å
   O: 1 Fe at 2.27 Å, 3 La at 2.35–2.76 Å, 2 Sr at 2.75 Å
   O: 1 Fe at 2.01 Å, 3 Sr at 2.42–2.74 Å, 2 La at 2.74 Å
   O: 2 Fe at 1.93 Å, 2 La at 2.61 Å, 2 Sr at 2.65 Å


# Crystal structures (±0.7 kcal/mol per atom)

Sr2Co4La3FeO15
Space group R3m (No. 160), 75 atoms in the conventional cell
Cell: a = 5.384 Å, c = 33.023 Å
Sr ×3 at 0.6667 0.3333 0.0328
Sr ×3 at 0.3333 0.6667 0.1669
La ×3 at 0.0000 0.0000 0.1001
La ×3 at 0.6667 0.3333 0.2338
La ×3 at 0.0000 0.0000 0.3001
Fe ×3 at 0.3333 0.6667 0.0668
Co ×3 at 0.6667 0.3333 0.1336
Co ×3 at 0.0000 0.0000 0.1988
Co ×3 at 0.3333 0.6667 0.2670
Co ×3 at 0.0000 0.0000 0.0004
O ×9 at 0.8303 0.6606 0.1662
O ×9 at 0.5037 0.0073 0.2985
O ×9 at 0.1636 0.3273 0.0326
O ×9 at 0.5028 0.0056 0.1005
O ×9 at 0.1670 0.3340 0.2356
Volume 276.4 Å³ per formula unit, formation energy -1361 kcal/mol

Sr2CoLa3Fe4O15
Space group R3m (No. 160), 75 atoms in the conventional cell
Cell: a = 5.434 Å, c = 33.293 Å
Sr ×3 at 0.6667 0.3333 0.0354
Sr ×3 at 0.3333 0.6667 0.1652
La ×3 at 0.0000 0.0000 0.1016
La ×3 at 0.6667 0.3333 0.2304
La ×3 at 0.0000 0.0000 0.3008
Fe ×3 at 0.0000 0.0000 0.1987
Fe ×3 at 0.3333 0.6667 0.2666
Fe ×3 at 0.0000 0.0000 0.0007
Fe ×3 at 0.3333 0.6667 0.0678
Co ×3 at 0.6667 0.3333 0.1331
O ×9 at 0.5033 0.4967 0.2991
O ×9 at 0.8301 0.1699 0.1663
O ×9 at 0.1642 0.8358 0.2349
O ×9 at 0.1663 0.8337 0.0326
O ×9 at 0.5027 0.4973 0.1005
Volume 283.8 Å³ per formula unit, formation energy -1466 kcal/mol


# SrLaMn2O5 polymorphs (±6 kJ/mol)

A) P2_12_12_1, 120.8 Å³ per formula unit, relative energy 0.0 kJ/mol
   Sr: 9 O at 2.45–2.93 Å
   La: 9 O at 2.31–3.08 Å
   Mn: 4 to 6 O at 1.91–2.23 Å
   O: 2 Mn at 1.91–2.23 Å, 1 to 2 La at 2.31–3.08 Å, 1 to 2 Sr at 2.45–2.93 Å

B) Cm, 120.7 Å³ per formula unit, relative energy 7.8 kJ/mol
   Sr: 9 O at 2.37–2.95 Å
   La: 9 O at 2.39–3.10 Å
   Mn: 4 to 6 O at 1.91–2.23 Å
   O: 2 Mn at 1.91–2.23 Å, 0 to 2 La at 2.39–3.10 Å, 0 to 2 Sr at 2.37–2.95 Å


# SrLaMnO4 polymorphs (±7 meV/atom)

1) Cmcm, 92.8 Å³ per formula unit, energy above the lowest 5 meV/atom; a = 5.332 Å, b = 13.033 Å, c = 5.342 Å
   Sr (0.500, 0.604, 0.250): 9 O at 2.45–2.70 Å
   La (0.000, 0.608, 0.750): 9 O at 2.35–2.71 Å
   Mn (0.500, 0.254, 0.250): 6 O at 1.89–2.36 Å
   O (0.000, 0.428, 0.750): 3 La at 2.35–2.71 Å, 1 Mn at 2.36 Å, 2 Sr at 2.70 Å
   O (0.500, 0.417, 0.250): 1 Mn at 2.13 Å, 3 Sr at 2.45–2.69 Å, 2 La at 2.69 Å
   O (0.250, 0.250, 0.000): 2 Mn at 1.89 Å, 2 La at 2.64 Å, 2 Sr at 2.68 Å
2) I4mm, 92.7 Å³ per formula unit, energy above the lowest 0 meV/atom; a = 3.779 Å, c = 12.980 Å
   Sr (0.500, 0.500, 0.144): 9 O at 2.43–2.70 Å
   La (0.000, 0.000, 0.356): 9 O at 2.35–2.69 Å
   Mn (0.000, 0.000, 0.005): 6 O at 1.89–2.26 Å
   O (0.000, 0.500, 0.495): 2 Mn at 1.89 Å, 2 La at 2.61 Å, 2 Sr at 2.70 Å
   O (0.500, 0.500, 0.331): 1 Mn at 2.26 Å, 1 Sr at 2.43 Å, 4 La at 2.69 Å
   O (0.000, 0.000, 0.175): 1 Mn at 2.20 Å, 1 La at 2.35 Å, 4 Sr at 2.70 Å